# Crystal structure (computed, machine-learned potential, ±3 kJ/mol per atom)

Na14Al4Sn4Si9S3O48
Space group P1 (No. 1), 246 atoms in the conventional cell
Cell: a = 8.790 Å, b = 15.258 Å, c = 21.548 Å, α = 90.24 °, β = 90.05 °, γ = 90.02 °
Na: neighbours 5 to 8 O at 2.26–3.03 Å
Al: neighbours 5 to 6 O at 1.74–2.23 Å
Si: neighbours 4 O at 1.59–1.68 Å
Sn: neighbours 6 O at 1.93–2.30 Å
S: neighbours 4 O at 1.44–1.51 Å
O: neighbours 0 to 1 Si at 1.59–1.68 Å, 0 to 1 Al at 1.74–2.23 Å, 0 to 3 Na at 2.26–3.03 Å, 0 to 1 S at 1.44–1.51 Å, 0 to 1 Sn at 1.93–2.30 Å
Volume 963.3 Å³ per formula unit, formation energy -20175 kJ/mol

---

# Crystal structures (±0.05 eV/atom)

Sr2CuCO5
Space group I-42m (No. 121), 36 atoms in the conventional cell
Cell: a = 5.486 Å, c = 15.028 Å
Sr ×8 at 0.0000 0.5000 0.6126; neighbours 10 O at 2.54–3.37 Å
Cu ×2 at 0.0000 0.0000 0.0000; neighbours 6 O at 1.96–2.41 Å
Cu ×2 at 0.5000 0.5000 0.0000; neighbours 4 O at 1.92 Å
C ×4 at 0.0000 0.0000 0.7541; neighbours 3 O at 1.28 Å
O ×8 at 0.7521 0.2479 0.5037; neighbours 2 Cu at 1.92–1.96 Å, 4 Sr at 2.54–2.61 Å
O ×8 at 0.8560 0.8560 0.7120; neighbours 1 C at 1.28 Å, 4 Sr at 2.58–3.37 Å
O ×4 at 0.0000 0.0000 0.8396; neighbours 1 C at 1.29 Å, 1 Cu at 2.41 Å, 4 Sr at 2.84 Å
Volume 113.1 Å³ per formula unit, formation energy -2.283 eV/atom

DyRh3Si2
Space group P6/mmm (No. 191), 6 atoms in the conventional cell
Cell: a = 5.469 Å, c = 3.623 Å
Dy ×1 at 0.0000 0.0000 0.0000; neighbours 6 Si at 3.16 Å, 12 Rh at 3.28 Å, 2 Dy at 3.62 Å
Si ×2 at 0.6667 0.3333 0.0000; neighbours 6 Rh at 2.40 Å, 3 Dy at 3.16 Å
Rh ×3 at 0.0000 0.5000 0.5000; neighbours 4 Si at 2.40 Å, 4 Rh at 2.73 Å, 4 Dy at 3.28 Å
Volume 93.9 Å³ per formula unit, formation energy -1.017 eV/atom

Na3CoB2O6
Space group P2_1/c (No. 14), 48 atoms in the conventional cell
Cell: a = 5.454 Å, b = 9.307 Å, c = 11.156 Å, β = 114.62 °
Na ×4 at 0.5145 0.9479 0.6526; neighbours 5 O at 2.21–2.48 Å
Na ×4 at 0.4493 0.6461 0.6246; neighbours 5 O at 2.22–2.33 Å
Na ×4 at 0.9323 0.9722 0.1146; neighbours 6 O at 2.29–3.00 Å
Co ×4 at 0.0016 0.3129 0.1242; neighbours 5 O at 1.85–2.06 Å
B ×4 at 0.4606 0.3030 0.6170; neighbours 3 O at 1.37–1.39 Å
B ×4 at 0.9711 0.6454 0.1349; neighbours 3 O at 1.37–1.40 Å
O ×4 at 0.8738 0.3158 0.9295; neighbours 1 B at 1.37 Å, 1 Co at 1.99 Å, 3 Na at 2.25–3.00 Å
O ×4 at 0.3056 0.6865 0.4031; neighbours 1 B at 1.39 Å, 1 Co at 1.96 Å, 2 Na at 2.29–2.34 Å
O ×4 at 0.6948 0.9209 0.8910; neighbours 1 B at 1.37 Å, 4 Na at 2.22–2.43 Å
O ×4 at 0.1512 0.2450 0.3172; neighbours 1 B at 1.37 Å, 1 Co at 2.06 Å, 3 Na at 2.24–2.48 Å
O ×4 at 0.6210 0.6721 0.8531; neighbours 1 B at 1.39 Å, 1 Co at 1.97 Å, 2 Na at 2.21–2.33 Å
O ×4 at 0.0721 0.0002 0.3455; neighbours 1 B at 1.40 Å, 1 Co at 1.85 Å, 2 Na at 2.30–2.38 Å
Volume 128.7 Å³ per formula unit, formation energy -2.120 eV/atom

NClO4
Space group Pna2_1 (No. 33), 24 atoms in the conventional cell
Cell: a = 8.439 Å, b = 6.085 Å, c = 6.193 Å
N ×4 at 0.5764 0.2283 0.7254; neighbours 1 O at 1.07 Å
Cl ×4 at 0.2211 0.7502 0.6914; neighbours 3 O at 1.49 Å
O ×4 at 0.2794 0.5864 0.5316; neighbours 1 Cl at 1.49 Å
O ×4 at 0.0631 0.6704 0.7641; neighbours 1 Cl at 1.49 Å
O ×4 at 0.0478 0.7625 0.2226; neighbours 1 N at 1.07 Å
O ×4 at 0.6925 0.5447 0.5649; neighbours 1 Cl at 1.49 Å
Volume 79.5 Å³ per formula unit, formation energy 0.126 eV/atom

Sr2Cu2TbBi2O8
Space group C2/m (No. 12), 30 atoms in the conventional cell
Cell: a = 29.973 Å, b = 3.802 Å, c = 3.809 Å, β = 94.75 °
Sr ×4 at 0.6138 0.5000 0.5724; neighbours 9 O at 2.57–2.79 Å
Tb ×2 at 0.0000 0.0000 0.5000; neighbours 8 O at 2.40 Å
Cu ×4 at 0.9469 0.5000 0.9660; neighbours 5 O at 1.90–2.43 Å
Bi ×4 at 0.7964 0.5000 0.8069; neighbours 3 O at 2.09–2.24 Å
O ×4 at 0.5490 0.5000 0.0321; neighbours 2 Cu at 1.90 Å, 2 Tb at 2.40 Å, 2 Sr at 2.71 Å
O ×4 at 0.5491 0.0000 0.5314; neighbours 2 Cu at 1.91 Å, 2 Tb at 2.40 Å, 2 Sr at 2.71 Å
O ×4 at 0.6983 0.5000 0.5002; neighbours 2 Bi at 2.24 Å, 1 Sr at 2.57 Å
O ×4 at 0.8657 0.5000 0.9250; neighbours 1 Bi at 2.09 Å, 1 Cu at 2.43 Å, 4 Sr at 2.73–2.79 Å
Volume 216.3 Å³ per formula unit, formation energy -2.025 eV/atom

MgPr5
Space group Amm2 (No. 38), 12 atoms in the conventional cell
Cell: a = 5.774 Å, b = 3.636 Å, c = 18.226 Å
Pr ×2 at 0.5000 0.5000 0.4947; neighbours 12 Pr at 3.53–3.71 Å
Pr ×2 at 0.5000 0.0000 0.3238; neighbours 10 Pr at 3.42–4.67 Å, 4 Mg at 3.50 Å
Pr ×2 at 0.5000 0.5000 0.1650; neighbours 12 Pr at 3.42–4.94 Å, 2 Mg at 3.58 Å
Pr ×2 at 0.0000 0.0000 0.4451; neighbours 2 Mg at 3.50 Å, 12 Pr at 3.53–4.94 Å
Pr ×2 at 0.0000 0.0000 0.1222; neighbours 2 Mg at 3.42 Å, 12 Pr at 3.50–4.67 Å
Mg ×2 at 0.0000 0.5000 0.2812; neighbours 10 Pr at 3.42–3.58 Å
Volume 191.3 Å³ per formula unit, formation energy 0.002 eV/atom